## Crystal structures (computed, ±0.05 eV per atom)

### Y5Si4
Space group P2_1/c (No. 14), 36 atoms in the conventional cell
Cell: a = 14.550 Å, b = 7.636 Å, c = 7.424 Å, β = 93.02 °
Y ×4; neighbours 7 Si at 2.93–3.38 Å, 11 Y at 3.45–4.42 Å
Y ×4; neighbours 7 Si at 3.02–3.70 Å, 11 Y at 3.53–4.42 Å
Y ×4; neighbours 6 Si at 2.83–3.00 Å, 10 Y at 3.39–4.02 Å
Y ×4; neighbours 6 Si at 2.82–3.00 Å, 10 Y at 3.36–4.23 Å
Y ×4; neighbours 6 Si at 2.90–3.21 Å, 8 Y at 3.36–3.55 Å
Si ×4; neighbours 1 Si at 2.48 Å, 8 Y at 2.83–3.70 Å
Si ×4; neighbours 8 Y at 2.82–3.38 Å
Si ×4; neighbours 1 Si at 2.54 Å, 8 Y at 2.89–3.21 Å
Si ×4; neighbours 1 Si at 2.54 Å, 8 Y at 2.91–3.19 Å
Volume 205.9 Å³ per formula unit, formation energy -7.56 eV per formula unit

---

### Y5Si3
Space group P6_3/mcm (No. 193), 16 atoms in the conventional cell
Cell: a = 8.403 Å, c = 6.336 Å
Y ×6; neighbours 5 Si at 2.90–3.42 Å, 10 Y at 3.53–3.77 Å
Y ×4; neighbours 6 Si at 3.03 Å, 8 Y at 3.17–3.62 Å
Si ×6; neighbours 9 Y at 2.90–3.42 Å
Volume 193.8 Å³ per formula unit, formation energy -6.42 eV per formula unit

---

### YSi2
Space group Cmmm (No. 65), 6 atoms in the conventional cell
Cell: a = 3.838 Å, b = 7.494 Å, c = 3.954 Å
Y ×2; neighbours 12 Si at 3.01–3.22 Å, 8 Y at 3.84–4.21 Å
Si ×4; neighbours 3 Si at 2.34–2.41 Å, 6 Y at 3.01–3.22 Å
Volume 56.9 Å³ per formula unit, formation energy -1.64 eV per formula unit

---

### YZnSi
Space group P-6m2 (No. 187), 3 atoms in the conventional cell
Cell: a = 4.088 Å, c = 4.025 Å
Y ×1; neighbours 6 Si at 3.10 Å, 6 Zn at 3.10 Å, 8 Y at 4.03–4.09 Å
Zn ×1; neighbours 3 Si at 2.36 Å, 6 Y at 3.10 Å
Si ×1; neighbours 3 Zn at 2.36 Å, 6 Y at 3.10 Å
Volume 58.2 Å³ per formula unit, formation energy -2.01 eV per formula unit

---

### Y4ZrSi3
Space group P-31m (No. 162), 16 atoms in the conventional cell
Cell: a = 8.299 Å, c = 6.157 Å
Y ×2; neighbours 6 Si at 3.05 Å, 2 Zr at 3.08 Å, 6 Y at 3.56 Å
Y ×6; neighbours 5 Si at 2.90–3.51 Å, 8 Y at 3.51–3.74 Å, 2 Zr at 3.54 Å
Zr ×2; neighbours 6 Si at 2.89 Å, 8 Y at 3.08–3.54 Å
Si ×6; neighbours 2 Zr at 2.89 Å, 7 Y at 2.90–3.51 Å
Volume 183.6 Å³ per formula unit, formation energy -6.28 eV per formula unit

---

### YbSi2
Space group I4_1/amd (No. 141), 12 atoms in the conventional cell
Cell: a = 4.111 Å, c = 13.480 Å
Yb ×4; neighbours 12 Si at 3.04–3.12 Å, 8 Yb at 3.95–4.11 Å
Si ×8; neighbours 3 Si at 2.27–2.33 Å, 6 Yb at 3.04–3.12 Å
Volume 57.0 Å³ per formula unit, formation energy -1.31 eV per formula unit

---

### Yb3Si
Space group P6_3/mmc (No. 194), 8 atoms in the conventional cell
Cell: a = 6.744 Å, c = 5.237 Å
Yb ×6; neighbours 12 Yb at 3.20–4.61 Å, 4 Si at 3.20–3.37 Å
Si ×2; neighbours 12 Yb at 3.20–3.37 Å
Volume 103.1 Å³ per formula unit, formation energy -0.93 eV per formula unit

---

### YbSi
Space group Cmcm (No. 63), 8 atoms in the conventional cell
Cell: a = 4.343 Å, b = 10.482 Å, c = 3.811 Å
Yb ×4; neighbours 7 Si at 2.98–3.12 Å, 10 Yb at 3.52–4.34 Å
Si ×4; neighbours 2 Si at 2.43 Å, 7 Yb at 2.98–3.12 Å
Volume 43.4 Å³ per formula unit, formation energy -1.23 eV per formula unit